Crystal structures (calculated, ±1.2 kcal/mol per atom)

### Li5V3P8O29
Space group P1 (No. 1), 90 atoms in the conventional cell
Cell: a = 9.537 Å, b = 9.567 Å, c = 13.940 Å, α = 91.25 °, β = 90.75 °, γ = 119.61 °
Li: neighbours 4 to 5 O at 1.82–2.45 Å
V: neighbours 6 O at 1.74–2.04 Å
P: neighbours 4 O at 1.46–1.63 Å
O: neighbours 1 to 2 P at 1.46–1.63 Å, 0 to 2 Li at 1.82–2.45 Å, 0 to 1 V at 1.74–2.04 Å
Volume 552.6 Å³ per formula unit, formation energy -2569 kcal/mol

---

### Sr2ZnSb2
Space group P-6m2 (No. 187), 5 atoms in the conventional cell
Cell: a = 4.615 Å, c = 8.608 Å
Sr ×2 at 0.3333 0.6667 0.2129; neighbours 6 Sb at 3.23–3.63 Å, 3 Zn at 3.63 Å, 7 Sr at 3.67–4.61 Å
Zn ×1 at 0.6667 0.3333 0.5000; neighbours 3 Sb at 2.66 Å, 6 Sr at 3.63 Å
Sb ×1 at 0.6667 0.3333 0.0000; neighbours 6 Sr at 3.23 Å
Sb ×1 at 0.0000 0.0000 0.5000; neighbours 3 Zn at 2.66 Å, 6 Sr at 3.63 Å
Volume 158.7 Å³ per formula unit, formation energy -96 kcal/mol